# Crystal structures (calculated, ±3 kJ/mol per atom)

### MgSb2O
Space group P1 (No. 1), 24 atoms in the conventional cell
Cell: a = 6.602 Å, b = 9.680 Å, c = 10.144 Å, α = 65.49 °, β = 74.25 °, γ = 82.44 °
Mg ×1; neighbours 1 O at 1.90 Å, 4 Sb at 2.81–3.43 Å
Mg ×1; neighbours 2 O at 2.01–2.04 Å, 4 Sb at 2.88–3.17 Å
Mg ×1; neighbours 1 O at 1.97 Å, 3 Sb at 2.84–2.98 Å
Mg ×1; neighbours 1 O at 1.89 Å, 3 Sb at 2.87–3.04 Å
Mg ×1; neighbours 3 O at 1.97–2.12 Å, 1 Sb at 2.83 Å
Mg ×1; neighbours 1 O at 1.92 Å, 4 Sb at 2.84–3.43 Å
Sb ×1; neighbours 5 O at 1.85–2.24 Å
Sb ×1; neighbours 3 O at 1.97–2.05 Å
Sb ×1; neighbours 4 Mg at 2.81–3.14 Å, 1 Sb at 2.84 Å
Sb ×1; neighbours 1 Sb at 2.82 Å, 3 Mg at 2.87–2.97 Å
Sb ×1; neighbours 4 Sb at 2.82–2.84 Å, 1 Mg at 3.43 Å
Sb ×1; neighbours 4 Sb at 2.81–2.84 Å
Sb ×1; neighbours 2 Sb at 2.84–2.88 Å, 3 Mg at 2.91–3.43 Å
Sb ×1; neighbours 2 Mg at 2.83–3.10 Å, 2 Sb at 2.84–3.00 Å
Sb ×1; neighbours 2 Sb at 2.82–2.84 Å, 1 Mg at 2.98 Å
Sb ×1; neighbours 2 Sb at 2.81–2.88 Å, 2 Mg at 2.95–3.04 Å
Sb ×1; neighbours 2 Sb at 2.82–3.00 Å, 1 Mg at 2.88 Å
Sb ×1; neighbours 2 Sb at 2.84 Å, 2 Mg at 2.84–3.17 Å
O ×1; neighbours 2 Mg at 1.90–2.02 Å, 1 Sb at 1.97 Å
O ×1; neighbours 2 Sb at 1.97–2.05 Å, 1 Mg at 2.04 Å
O ×1; neighbours 2 Mg at 1.97–2.12 Å, 2 Sb at 2.03–2.24 Å
O ×1; neighbours 1 Sb at 1.85 Å, 1 Mg at 1.89 Å
O ×1; neighbours 1 Sb at 1.87 Å, 1 Mg at 1.97 Å
O ×1; neighbours 1 Sb at 1.92 Å, 2 Mg at 1.92–2.01 Å
Volume 94.6 Å³ per formula unit, formation energy -321 kJ/mol

### Mg3Sb2O7
Space group P2_1 (No. 4), 24 atoms in the conventional cell
Cell: a = 5.278 Å, b = 5.344 Å, c = 10.100 Å, β = 104.39 °
Mg ×2; neighbours 4 O at 1.98–2.09 Å
Mg ×2; neighbours 6 O at 2.00–2.52 Å
Mg ×2; neighbours 6 O at 2.02–2.54 Å
Sb ×2; neighbours 4 O at 1.98–2.26 Å
Sb ×2; neighbours 6 O at 1.95–2.06 Å
O ×2; neighbours 1 Sb at 1.99 Å, 3 Mg at 2.00–2.08 Å
O ×2; neighbours 1 Sb at 1.98 Å, 3 Mg at 2.02–2.11 Å
O ×2; neighbours 2 Sb at 2.02–2.14 Å, 2 Mg at 2.04–2.17 Å
O ×2; neighbours 2 Mg at 2.02–2.18 Å, 2 Sb at 2.06–2.12 Å
O ×2; neighbours 2 Sb at 1.97–2.26 Å, 2 Mg at 2.06–2.52 Å
O ×2; neighbours 1 Sb at 1.95 Å, 2 Mg at 2.00–2.09 Å
O ×2; neighbours 1 Sb at 1.97 Å, 2 Mg at 1.98–2.54 Å
Volume 138.0 Å³ per formula unit, formation energy -2642 kJ/mol

### MgSb2O4
Space group Cm (No. 8), 28 atoms in the conventional cell
Cell: a = 11.862 Å, b = 5.876 Å, c = 8.071 Å, β = 122.98 °
Mg ×4; neighbours 5 O at 1.97–2.15 Å
Sb ×2; neighbours 3 O at 1.94–1.97 Å
Sb ×2; neighbours 3 O at 1.92–1.95 Å
Sb ×2; neighbours 3 O at 1.90–2.02 Å
Sb ×2; neighbours 3 O at 1.90–1.98 Å
O ×2; neighbours 1 Sb at 1.92 Å, 2 Mg at 2.04 Å
O ×4; neighbours 2 Sb at 1.95–1.98 Å
O ×2; neighbours 1 Sb at 1.90 Å, 2 Mg at 1.97 Å
O ×4; neighbours 2 Sb at 1.97–2.02 Å, 1 Mg at 2.15 Å
O ×2; neighbours 1 Sb at 1.94 Å, 2 Mg at 2.05 Å
O ×2; neighbours 1 Sb at 1.90 Å, 2 Mg at 2.03 Å
Volume 118.0 Å³ per formula unit, formation energy -1256 kJ/mol

### MgSbO3
Space group Pc (No. 7), 20 atoms in the conventional cell
Cell: a = 5.600 Å, b = 5.433 Å, c = 9.804 Å, β = 124.15 °
Mg ×2; neighbours 6 O at 2.04–2.29 Å
Mg ×2; neighbours 5 O at 2.02–2.16 Å
Sb ×2; neighbours 6 O at 1.91–2.07 Å
Sb ×2; neighbours 5 O at 2.06–2.42 Å
O ×2; neighbours 2 Sb at 2.03–2.15 Å, 2 Mg at 2.05–2.26 Å
O ×2; neighbours 2 Mg at 2.06–2.29 Å, 2 Sb at 2.07–2.12 Å
O ×2; neighbours 2 Sb at 2.06 Å, 1 Mg at 2.07 Å
O ×2; neighbours 1 Sb at 1.96 Å, 2 Mg at 2.02–2.06 Å
O ×2; neighbours 2 Sb at 1.91–2.42 Å, 2 Mg at 2.08–2.12 Å
O ×2; neighbours 2 Sb at 1.93–2.27 Å, 2 Mg at 2.04–2.16 Å
Volume 61.7 Å³ per formula unit, formation energy -1015 kJ/mol